Relaxed crystal structures (computed, ±5 kJ/mol per atom)

ScCu2Ga
Space group Fm-3m (No. 225), 16 atoms in the conventional cell
Cell: a = 6.145 Å
Sc ×4 at 0.0000 0.0000 0.0000; neighbours 8 Cu at 2.66 Å, 6 Ga at 3.07 Å
Ga ×4 at 0.5000 0.0000 0.0000; neighbours 8 Cu at 2.66 Å, 6 Sc at 3.07 Å
Cu ×8 at 0.2500 0.2500 0.7500; neighbours 4 Ga at 2.66 Å, 4 Sc at 2.66 Å, 6 Cu at 3.07 Å
Volume 58.0 Å³ per formula unit, formation energy -160 kJ/mol
Same arrangement of atoms: LiNbRh2, Hf2TcNi, HoErAg2, ScAu2In

Tb5Si3O13
Space group P6_3/m (No. 176), 42 atoms in the conventional cell
Cell: a = 9.365 Å, c = 6.854 Å
Tb ×6 at 0.9951 0.2330 0.2500; neighbours 7 O at 2.21–2.68 Å
Tb ×4 at 0.3333 0.6667 0.5009; neighbours 9 O at 2.35–2.77 Å
Si ×6 at 0.3710 0.3997 0.2500; neighbours 4 O at 1.61 Å
O ×6 at 0.6818 0.1691 0.2500; neighbours 1 Si at 1.61 Å, 3 Tb at 2.35–2.68 Å
O ×12 at 0.2495 0.3422 0.4388; neighbours 1 Si at 1.63 Å, 3 Tb at 2.32–2.77 Å
O ×6 at 0.4730 0.6003 0.2500; neighbours 1 Si at 1.63 Å, 3 Tb at 2.39–2.42 Å
O ×2 at 0.0000 0.0000 0.2500; neighbours 3 Tb at 2.21 Å
Volume 260.3 Å³ per formula unit, formation energy -7299 kJ/mol
Same arrangement of atoms: Sr5V3O13, La5Si3O13, Nd5Si3O13, Ca5V3O13

MgSm6Ge2S14
Space group P3 (No. 143), 23 atoms in the conventional cell
Cell: a = 10.011 Å, c = 5.676 Å
Sm ×3 at 0.2308 0.3579 0.2453; neighbours 8 S at 2.79–3.12 Å
Sm ×3 at 0.7706 0.6427 0.7520; neighbours 8 S at 2.78–3.05 Å
Mg ×1 at 0.0000 0.0000 0.4826; neighbours 6 S at 2.58 Å
Ge ×1 at 0.3333 0.6667 0.8282; neighbours 4 S at 2.16–2.22 Å
Ge ×1 at 0.6667 0.3333 0.3364; neighbours 4 S at 2.17–2.22 Å
S ×3 at 0.4154 0.8979 0.9851; neighbours 1 Ge at 2.22 Å, 3 Sm at 2.82–2.96 Å
S ×3 at 0.5836 0.1017 0.4907; neighbours 1 Ge at 2.22 Å, 3 Sm at 2.83–2.98 Å
S ×1 at 0.3333 0.6667 0.4473; neighbours 1 Ge at 2.16 Å, 3 Sm at 2.96 Å
S ×1 at 0.6667 0.3333 0.9546; neighbours 1 Ge at 2.17 Å, 3 Sm at 2.96 Å
S ×3 at 0.9114 0.1611 0.2406; neighbours 1 Mg at 2.59 Å, 4 Sm at 2.79–3.05 Å
S ×3 at 0.0909 0.8409 0.7216; neighbours 1 Mg at 2.58 Å, 4 Sm at 2.78–3.12 Å
Volume 492.6 Å³ per formula unit, formation energy -4142 kJ/mol
Same arrangement of atoms: CdPr6Ge2S14, MgY6Si2S14, CdSm6Si2S14, Y6MnSi2S14